Relaxed crystal structure (computed, machine-learned potential, ±3 kJ/mol per atom)

TiO2
Space group Fd-3m (No. 227), 48 atoms in the conventional cell, origin choice 2
Cell: a = 8.316 Å
Ti ×16 at 0.2500 0.2500 0.0000; neighbours 6 O at 1.96 Å
O ×32 at 0.7653 0.2653 0.2653; neighbours 3 Ti at 1.96 Å
Volume 35.9 Å³ per formula unit, formation energy -889 kJ/mol
Same arrangement of atoms: NiO2, CoSe2


Relaxed crystal structure (±0.7 kcal/mol per atom)

### TiO2
Space group P2_1/c (No. 14), 12 atoms in the conventional cell
Cell: a = 4.784 Å, b = 4.845 Å, c = 5.001 Å, β = 99.67 °
Ti ×4 at 0.7783 0.4467 0.7126; neighbours 7 O at 1.86–2.17 Å
O ×4 at 0.9435 0.7418 0.9695; neighbours 4 Ti at 1.99–2.17 Å
O ×4 at 0.5662 0.3248 0.3492; neighbours 3 Ti at 1.86–2.02 Å
Volume 28.6 Å³ per formula unit, formation energy -224 kcal/mol